## Relaxed crystal structures (calculated, ±1.5 kcal/mol per atom)

### Th2Mn17C2
Space group C2/m (No. 12), 42 atoms in the conventional cell
Cell: a = 9.788 Å, b = 8.842 Å, c = 6.585 Å, β = 98.83 °
Th ×4 at 0.6502 0.0000 0.8418
Mn ×4 at 0.3466 0.0000 0.6382
Mn ×8 at 0.5991 0.7405 0.1591
Mn ×2 at 0.0000 0.0000 0.0000
Mn ×4 at 0.7500 0.2500 0.5000
Mn ×4 at 0.5000 0.7713 0.5000
Mn ×8 at 0.8576 0.8612 0.2172
Mn ×4 at 0.9053 0.0000 0.5959
C ×4 at 0.2500 0.2500 0.0000
Volume 281.6 Å³ per formula unit, formation energy -41 kcal/mol

### Tm2Mn17C3
Space group P6_3/mmc (No. 194), 44 atoms in the conventional cell
Cell: a = 8.624 Å, c = 8.467 Å
Tm ×2 at 0.6667 0.3333 0.7500
Tm ×2 at 0.0000 0.0000 0.7500
Mn ×12 at 0.0558 0.6729 0.7500
Mn ×4 at 0.6667 0.3333 0.1079
Mn ×12 at 0.3369 0.1684 0.5230
Mn ×6 at 0.0000 0.5000 0.5000
C ×6 at 0.3292 0.1646 0.7500
Volume 272.7 Å³ per formula unit, formation energy -61 kcal/mol
Same arrangement of atoms: Y2Mn17C3, Er2Mn17C3, Dy2Fe17C3, Lu2Mn17C3

### W10Mn3C4
Space group Cmcm (No. 63), 68 atoms in the conventional cell
Cell: a = 8.143 Å, b = 13.485 Å, c = 8.011 Å
Mn ×4 at 0.0000 0.0630 0.2500
Mn ×8 at 0.2218 0.2300 0.2500
W ×4 at 0.0000 0.3783 0.2500
W ×8 at 0.6734 0.0588 0.2500
W ×8 at 0.0000 0.2890 0.9485
W ×16 at 0.8147 0.1024 0.9326
W ×4 at 0.0000 0.5000 0.5000
C ×4 at 0.0000 0.0000 0.5000
C ×8 at 0.7500 0.7500 0.5000
C ×4 at 0.0000 0.2144 0.2500
Volume 219.9 Å³ per formula unit, formation energy 88 kcal/mol